## Relaxed crystal structure (computed, ±3 kJ/mol per atom)

LiCd4Tc4O12
Space group Pm (No. 6), 21 atoms in the conventional cell
Cell: a = 5.457 Å, b = 7.804 Å, c = 5.489 Å, β = 90.86 °
Li ×1; neighbours 3 O at 1.79–1.88 Å
Cd ×1; neighbours 4 O at 2.07–2.46 Å
Cd ×1; neighbours 4 O at 2.28–2.30 Å
Cd ×1; neighbours 4 O at 2.25–2.33 Å
Cd ×1; neighbours 4 O at 2.24–2.40 Å
Tc ×2; neighbours 6 O at 1.96–2.08 Å
Tc ×2; neighbours 6 O at 2.00–2.09 Å
O ×2; neighbours 1 Li at 1.79 Å, 2 Tc at 2.02–2.03 Å, 1 Cd at 2.30 Å
O ×2; neighbours 2 Tc at 2.06–2.09 Å, 1 Cd at 2.18 Å
O ×2; neighbours 2 Tc at 2.00–2.02 Å, 1 Cd at 2.25 Å
O ×2; neighbours 2 Tc at 2.00–2.02 Å, 1 Cd at 2.25 Å
O ×1; neighbours 2 Tc at 2.06 Å, 2 Cd at 2.28–2.46 Å
O ×1; neighbours 1 Li at 1.88 Å, 2 Cd at 2.07–2.29 Å, 2 Tc at 2.08 Å
O ×1; neighbours 2 Tc at 2.02 Å, 2 Cd at 2.24–2.33 Å
O ×1; neighbours 2 Tc at 1.96 Å, 2 Cd at 2.26–2.40 Å
Volume 233.8 Å³ per formula unit, formation energy -2751 kJ/mol

---

## Relaxed crystal structures (±5 kJ/mol per atom)

### LiCdP
Space group F-43m (No. 216), 12 atoms in the conventional cell
Cell: a = 5.858 Å
Li ×4; neighbours 4 P at 2.54 Å, 4 Cd at 2.54 Å
Cd ×4; neighbours 4 Li at 2.54 Å, 6 P at 2.93 Å
P ×4; neighbours 4 Li at 2.54 Å, 6 Cd at 2.93 Å
Volume 50.3 Å³ per formula unit, formation energy -48 kJ/mol
Same arrangement of atoms: MnIrAl, ScNiSb, MgAgAs, MnPtSn

---

### LiPdCd2
Space group Fm-3m (No. 225), 16 atoms in the conventional cell
Cell: a = 6.434 Å
Li ×4; neighbours 8 Cd at 2.79 Å, 6 Pd at 3.22 Å
Cd ×8; neighbours 4 Pd at 2.79 Å, 4 Li at 2.79 Å, 6 Cd at 3.22 Å
Pd ×4; neighbours 8 Cd at 2.79 Å, 6 Li at 3.22 Å
Volume 66.6 Å³ per formula unit, formation energy -165 kJ/mol
Same arrangement of atoms: Sr2CaEu, Hf2RhCu, Hf2NbIr, Ta2RuOs